# Polymorphs of Na2Zn2O3 (calculated, ±7 meV/atom)

a) P2_1/c, 88.9 Å³ per formula unit, energy above the lowest 5 meV/atom
   Na: 4 O at 2.31–2.60 Å
   Zn: 4 O at 1.94–2.04 Å
   O: 2 Zn at 1.94 Å, 4 Na at 2.32–2.34 Å
   O: 3 Zn at 1.94–2.04 Å, 2 Na at 2.31–2.60 Å

b) P4_32_12, 88.6 Å³ per formula unit, energy above the lowest 0 meV/atom
   Na: 5 O at 2.29–2.93 Å
   Zn: 4 O at 1.91–2.06 Å
   O: 2 Zn at 1.91 Å, 4 Na at 2.29–2.93 Å
   O: 3 Zn at 1.97–2.06 Å, 3 Na at 2.34–2.46 Å

# Na6ZnM4, M = O, S and Se, space group P6_3mc (No. 186) (±3 kJ/mol per atom)

compound	a (Å)	c (Å)	energy of formation (kJ/mol)
Na6ZnO4	7.516	5.813	-1640
Na6ZnS4	8.871	6.849	-1340
Na6ZnSe4	9.248	7.109	-1295

# Polymorphs of NaZnPO4 (±5 kJ/mol)

1) P2_1/c, 88.6 Å³ per formula unit, relative energy 0.0 kJ/mol; a = 8.636 Å, b = 8.090 Å, c = 17.465 Å, β = 119.4 °
   Na: 5 to 6 O at 2.30–3.00 Å
   Zn: 4 O at 1.93–1.96 Å
   P: 4 O at 1.53 Å
   O: 1 P at 1.53 Å, 1 Zn at 1.93–1.96 Å, 1 to 2 Na at 2.30–3.00 Å
2) P2_1/c, 94.8 Å³ per formula unit, relative energy 0.1 kJ/mol; a = 5.193 Å, b = 9.949 Å, c = 8.967 Å, β = 125.1 °
   Na: 6 O at 2.28–3.00 Å
   Zn: 4 O at 1.93–1.98 Å
   P: 4 O at 1.53–1.55 Å
   O: 1 P at 1.53–1.55 Å, 1 Zn at 1.93–1.98 Å, 1 to 3 Na at 2.28–3.00 Å